## Crystal structures (computed, machine-learned potential, ±3 kJ/mol per atom)

### ZnFe2O4
Space group Imma (No. 74), 28 atoms in the conventional cell
Cell: a = 5.900 Å, b = 5.925 Å, c = 8.404 Å
Zn ×4 at 0.2500 0.2500 0.7500; neighbours 6 O at 2.07–2.11 Å
Fe ×4 at 0.5000 0.7500 0.8691; neighbours 4 O at 1.88–1.91 Å
Fe ×4 at 0.5000 0.5000 0.5000; neighbours 6 O at 1.99–2.03 Å
O ×8 at 0.0000 0.0055 0.7630; neighbours 2 Fe at 1.88–1.99 Å, 2 Zn at 2.07 Å
O ×8 at 0.7352 0.7500 0.5012; neighbours 3 Fe at 1.91–2.03 Å, 1 Zn at 2.11 Å
Volume 73.4 Å³ per formula unit, formation energy -1162 kJ/mol

### Li3Cr3TiO8
Space group R-3m (No. 166), 45 atoms in the conventional cell
Cell: a = 5.807 Å, c = 14.451 Å
Li ×9 at 0.1667 0.3333 0.8333; neighbours 6 O at 2.14 Å
Ti ×3 at 0.0000 0.0000 0.0000; neighbours 6 O at 1.94 Å
Cr ×9 at 0.8333 0.6667 0.6667; neighbours 6 O at 1.99 Å
O ×6 at 0.3333 0.6667 0.9255; neighbours 3 Cr at 1.99 Å, 3 Li at 2.14 Å
O ×18 at 0.8377 0.6754 0.9273; neighbours 1 Ti at 1.94 Å, 2 Cr at 2.00 Å, 2 Li at 2.14 Å
Volume 140.7 Å³ per formula unit, formation energy -3685 kJ/mol

### Ca2Pr2O5
Space group Cm (No. 8), 18 atoms in the conventional cell
Cell: a = 18.243 Å, b = 4.610 Å, c = 3.728 Å, β = 90.17 °
Ca ×2 at 0.3800 0.5000 0.9979; neighbours 5 O at 2.21–2.43 Å
Ca ×2 at 0.0839 0.0000 0.0003; neighbours 6 O at 2.22–2.86 Å
Pr ×2 at 0.4839 0.0000 0.4989; neighbours 6 O at 2.28–2.55 Å
Pr ×2 at 0.1907 0.5000 0.5019; neighbours 6 O at 2.24–2.76 Å
O ×2 at 0.4649 0.5000 0.4985; neighbours 2 Pr at 2.33 Å, 4 Ca at 2.42–2.86 Å
O ×2 at 0.1498 0.0000 0.5013; neighbours 2 Ca at 2.22 Å, 2 Pr at 2.42 Å
O ×2 at 0.2589 0.5000 0.0031; neighbours 1 Ca at 2.21 Å, 2 Pr at 2.24 Å
O ×2 at 0.4116 0.0000 0.9977; neighbours 2 Pr at 2.28 Å, 2 Ca at 2.38 Å
O ×2 at 0.0790 0.5000 0.0003; neighbours 2 Ca at 2.31 Å, 4 Pr at 2.55–2.76 Å
Volume 156.8 Å³ per formula unit, formation energy -2904 kJ/mol

### CoGeO6F6
Space group P2_1 (No. 4), 28 atoms in the conventional cell
Cell: a = 5.683 Å, b = 6.536 Å, c = 9.401 Å, β = 106.47 °
Co ×2 at 0.7484 0.0013 0.2498; neighbours 6 O at 1.79–1.84 Å
Ge ×2 at 0.7553 0.0008 0.7482; neighbours 6 F at 1.79 Å
O ×2 at 0.9339 0.0732 0.1253; neighbours 1 Co at 1.84 Å
O ×2 at 0.5633 0.9298 0.3743; neighbours 1 Co at 1.84 Å
O ×2 at 0.8010 0.2463 0.3391; neighbours 1 Co at 1.79 Å
O ×2 at 0.6742 0.7601 0.1525; neighbours 1 Co at 1.81 Å
O ×2 at 0.4652 0.0402 0.1059; neighbours 1 Co at 1.80 Å
O ×2 at 0.0288 0.9433 0.3874; neighbours 1 Co at 1.79 Å
F ×2 at 0.0652 0.9197 0.8354; neighbours 1 Ge at 1.80 Å
F ×2 at 0.4464 0.0823 0.6611; neighbours 1 Ge at 1.79 Å
F ×2 at 0.8340 0.2587 0.8065; neighbours 1 Ge at 1.79 Å
F ×2 at 0.6780 0.7433 0.6884; neighbours 1 Ge at 1.79 Å
F ×2 at 0.6779 0.9490 0.9169; neighbours 1 Ge at 1.79 Å
F ×2 at 0.8354 0.0522 0.5792; neighbours 1 Ge at 1.80 Å
Volume 167.4 Å³ per formula unit, formation energy -610 kJ/mol

### Ag6MgMo10O33
Space group P1 (No. 1), 50 atoms in the conventional cell
Cell: a = 7.598 Å, b = 8.408 Å, c = 11.332 Å, α = 78.00 °, β = 76.43 °, γ = 74.88 °
Mg ×1 at 0.8480 0.5993 0.3116; neighbours 4 O at 1.90–2.04 Å
Ag ×1 at 0.3501 0.0083 0.2569; neighbours 5 O at 2.32–2.61 Å
Ag ×1 at 0.6535 0.9920 0.7467; neighbours 5 O at 2.32–2.59 Å
Ag ×1 at 0.2261 0.4086 0.1793; neighbours 5 O at 2.28–2.53 Å
Ag ×1 at 0.7945 0.5460 0.8212; neighbours 5 O at 2.30–2.47 Å
Ag ×1 at 0.4409 0.6373 0.2860; neighbours 5 O at 2.25–2.58 Å
Ag ×1 at 0.5197 0.4096 0.7346; neighbours 5 O at 2.28–2.50 Å
Mo ×1 at 0.4459 0.2316 0.4706; neighbours 6 O at 1.71–2.23 Å
Mo ×1 at 0.5500 0.7926 0.5355; neighbours 6 O at 1.72–2.23 Å
Mo ×1 at 0.9428 0.2286 0.4847; neighbours 6 O at 1.69–2.27 Å
Mo ×1 at 0.0552 0.7708 0.5286; neighbours 6 O at 1.71–2.36 Å
Mo ×1 at 0.8529 0.7997 0.0428; neighbours 6 O at 1.71–2.51 Å
Mo ×1 at 0.1580 0.1968 0.9513; neighbours 6 O at 1.70–2.32 Å
Mo ×1 at 0.7185 0.1880 0.0085; neighbours 6 O at 1.71–2.32 Å
Mo ×1 at 0.2863 0.7980 0.9869; neighbours 6 O at 1.70–2.36 Å
Mo ×1 at 0.8203 0.0091 0.3220; neighbours 6 O at 1.72–2.20 Å
Mo ×1 at 0.1806 0.0066 0.6799; neighbours 6 O at 1.73–2.25 Å
O ×1 at 0.9949 0.9870 0.9995; neighbours 4 Mo at 2.05–2.36 Å
O ×1 at 0.1044 0.6662 0.0356; neighbours 2 Mo at 1.90–1.94 Å, 1 Ag at 2.53 Å
O ×1 at 0.9039 0.3178 0.9621; neighbours 2 Mo at 1.91 Å, 1 Ag at 2.33 Å
O ×1 at 0.6531 0.9831 0.0892; neighbours 2 Mo at 1.91–1.92 Å, 1 Ag at 2.61 Å
O ×1 at 0.3470 0.0062 0.9080; neighbours 2 Mo at 1.91 Å, 1 Ag at 2.59 Å
O ×1 at 0.5250 0.3272 0.0647; neighbours 1 Mo at 1.71 Å, 1 Ag at 2.34 Å
O ×1 at 0.4791 0.6589 0.9309; neighbours 1 Mo at 1.70 Å, 1 Ag at 2.47 Å
O ×1 at 0.7630 0.6404 0.1475; neighbours 1 Mo at 1.76 Å, 1 Mg at 2.04 Å, 1 Ag at 2.58 Å
O ×1 at 0.2662 0.3533 0.8758; neighbours 1 Mo at 1.70 Å, 1 Ag at 2.28 Å
O ×1 at 0.1846 0.1762 0.1010; neighbours 1 Mo at 1.72 Å, 2 Ag at 2.40–2.42 Å
O ×1 at 0.8079 0.7917 0.9032; neighbours 1 Mo at 1.71 Å, 2 Ag at 2.46 Å
O ×1 at 0.3146 0.8084 0.1322; neighbours 1 Mo at 1.73 Å, 2 Ag at 2.25–2.51 Å
O ×1 at 0.6894 0.1824 0.8624; neighbours 1 Mo at 1.73 Å, 2 Ag at 2.37–2.42 Å
O ×1 at 0.8015 0.1633 0.1963; neighbours 2 Mo at 1.72–2.31 Å
O ×1 at 0.2053 0.8356 0.7951; neighbours 2 Mo at 1.73–2.33 Å
O ×1 at 0.8965 0.8274 0.2501; neighbours 2 Mo at 1.78–2.51 Å, 1 Mg at 2.00 Å
O ×1 at 0.1099 0.1714 0.7622; neighbours 2 Mo at 1.73–2.32 Å
O ×1 at 0.4185 0.3555 0.3310; neighbours 1 Mo at 1.73 Å, 2 Ag at 2.36–2.41 Å
O ×1 at 0.5869 0.6693 0.6725; neighbours 1 Mo at 1.72 Å, 2 Ag at 2.30–2.46 Å
O ×1 at 0.9837 0.3744 0.3379; neighbours 1 Mo at 1.86 Å, 1 Mg at 1.90 Å, 1 Ag at 2.28 Å
O ×1 at 0.0147 0.6383 0.6631; neighbours 1 Mo at 1.71 Å, 1 Ag at 2.30 Å
O ×1 at 0.0339 0.0117 0.3771; neighbours 3 Mo at 1.88–2.36 Å, 1 Ag at 2.46 Å
O ×1 at 0.9651 0.0021 0.6234; neighbours 3 Mo at 1.90–2.29 Å, 1 Ag at 2.46 Å
O ×1 at 0.5567 0.0040 0.3804; neighbours 3 Mo at 1.97–2.23 Å, 1 Ag at 2.32 Å
O ×1 at 0.4454 0.0123 0.6202; neighbours 3 Mo at 1.98–2.23 Å, 1 Ag at 2.32 Å
O ×1 at 0.1461 0.6442 0.4175; neighbours 1 Mo at 1.72 Å, 1 Ag at 2.38 Å
O ×1 at 0.8268 0.3506 0.5924; neighbours 1 Mo at 1.69 Å, 1 Ag at 2.50 Å
O ×1 at 0.6121 0.6544 0.4178; neighbours 1 Mo at 1.85 Å, 1 Mg at 1.91 Å, 1 Ag at 2.25 Å
O ×1 at 0.4072 0.3665 0.5723; neighbours 1 Mo at 1.71 Å, 1 Ag at 2.33 Å
O ×1 at 0.7133 0.1819 0.4488; neighbours 3 Mo at 1.93–2.13 Å
O ×1 at 0.2796 0.8290 0.5423; neighbours 3 Mo at 1.94–2.25 Å
O ×1 at 0.8088 0.8370 0.4972; neighbours 3 Mo at 1.90–2.20 Å
O ×1 at 0.2034 0.1744 0.5045; neighbours 3 Mo at 1.96–2.18 Å
Volume 671.0 Å³ per formula unit, formation energy -8117 kJ/mol

### Cs3Re6Se8Cl6O2
Space group P2_1/c (No. 14), 50 atoms in the conventional cell
Cell: a = 9.740 Å, b = 12.837 Å, c = 11.825 Å, β = 114.50 °
Cs ×4 at 0.0265 0.7374 0.0854; neighbours 1 O at 3.01 Å, 5 Cl at 3.46–4.04 Å, 5 Se at 3.59–4.00 Å
Cs ×2 at 0.5000 0.5000 0.5000; neighbours 2 O at 3.04 Å, 4 Cl at 3.35–3.53 Å, 4 Se at 3.84–3.99 Å
Re ×4 at 0.3903 0.6273 0.9592; neighbours 1 Cl at 2.41 Å, 4 Se at 2.43–2.54 Å, 4 Re at 2.64–2.70 Å
Re ×4 at 0.6540 0.5624 0.1350; neighbours 1 Cl at 2.38 Å, 4 Se at 2.49–2.53 Å, 4 Re at 2.64–2.68 Å
Re ×4 at 0.6003 0.5345 0.8995; neighbours 1 Cl at 2.39 Å, 4 Se at 2.48–2.53 Å, 4 Re at 2.64–2.70 Å
Se ×4 at 0.6280 0.7110 0.9926; neighbours 1 O at 1.67 Å, 3 Re at 2.43–2.49 Å, 1 Cs at 3.59 Å
Se ×4 at 0.1574 0.5283 0.9275; neighbours 3 Re at 2.49–2.53 Å, 2 Cs at 3.78–3.83 Å
Se ×4 at 0.4547 0.6469 0.1887; neighbours 3 Re at 2.52 Å, 2 Cs at 3.99 Å
Se ×4 at 0.3482 0.5923 0.7357; neighbours 3 Re at 2.51–2.54 Å, 2 Cs at 3.62–3.84 Å
Cl ×4 at 0.2481 0.7875 0.9078; neighbours 1 Re at 2.41 Å, 3 Cs at 3.53–3.64 Å
Cl ×4 at 0.8620 0.6441 0.2976; neighbours 1 Re at 2.38 Å, 2 Cs at 3.46–3.69 Å
Cl ×4 at 0.7397 0.5824 0.7824; neighbours 1 Re at 2.39 Å, 2 Cs at 3.35–4.04 Å
O ×4 at 0.7143 0.8259 0.0044; neighbours 1 Se at 1.67 Å, 2 Cs at 3.01–3.04 Å
Volume 672.7 Å³ per formula unit, formation energy -2122 kJ/mol

### O2
Space group R3c (No. 161), 18 atoms in the conventional cell
Cell: a = 6.718 Å, c = 6.379 Å
O ×18 at 0.2096 0.5418 0.7523; neighbours 2 O at 1.45 Å
Volume 27.7 Å³ per formula unit, formation energy 169 kJ/mol

### MgBi2O4
Space group P1 (No. 1), 28 atoms in the conventional cell
Cell: a = 5.589 Å, b = 7.412 Å, c = 10.489 Å, α = 81.90 °, β = 86.83 °, γ = 87.06 °
Mg ×1 at 0.9339 0.0622 0.5659; neighbours 5 O at 1.97–2.32 Å
Mg ×1 at 0.0569 0.3874 0.9688; neighbours 4 O at 1.90–1.98 Å
Mg ×1 at 0.5080 0.0638 0.1001; neighbours 6 O at 2.01–2.20 Å
Mg ×1 at 0.4809 0.8272 0.4151; neighbours 5 O at 1.94–2.16 Å
Bi ×1 at 0.5169 0.3336 0.7875; neighbours 4 O at 2.08–2.41 Å
Bi ×1 at 0.5554 0.5830 0.0956; neighbours 4 O at 2.08–2.39 Å
Bi ×1 at 0.4781 0.9083 0.7256; neighbours 4 O at 2.04–2.32 Å
Bi ×1 at 0.4417 0.3571 0.4207; neighbours 5 O at 2.10–2.84 Å
Bi ×1 at 0.0413 0.6119 0.6225; neighbours 3 O at 2.03–2.12 Å
Bi ×1 at 0.9122 0.2033 0.2455; neighbours 6 O at 2.15–2.69 Å
Bi ×1 at 0.9874 0.9693 0.9343; neighbours 5 O at 2.08–2.79 Å
Bi ×1 at 0.0181 0.7610 0.2815; neighbours 5 O at 2.05–2.82 Å
O ×1 at 0.8352 0.1906 0.0170; neighbours 2 Mg at 1.96–2.18 Å, 2 Bi at 2.08–2.47 Å
O ×1 at 0.9222 0.5226 0.1065; neighbours 1 Mg at 1.97 Å, 3 Bi at 2.08–2.81 Å
O ×1 at 0.1148 0.8618 0.6667; neighbours 1 Mg at 1.97 Å, 2 Bi at 2.04–2.21 Å
O ×1 at 0.1480 0.9413 0.4000; neighbours 2 Mg at 2.01–2.32 Å, 2 Bi at 2.13–2.69 Å
O ×1 at 0.3955 0.5819 0.5436; neighbours 2 Bi at 2.12–2.24 Å, 1 Mg at 2.16 Å
O ×1 at 0.4955 0.6205 0.2940; neighbours 1 Mg at 2.12 Å, 3 Bi at 2.14–2.82 Å
O ×1 at 0.6659 0.8544 0.0136; neighbours 1 Mg at 2.04 Å, 2 Bi at 2.11–2.18 Å
O ×1 at 0.5429 0.2838 0.2157; neighbours 3 Bi at 2.15–2.39 Å, 1 Mg at 2.19 Å
O ×1 at 0.6537 0.9120 0.5492; neighbours 2 Mg at 1.94–2.00 Å, 1 Bi at 2.04 Å
O ×1 at 0.8074 0.2885 0.4449; neighbours 1 Mg at 2.07 Å, 2 Bi at 2.10–2.31 Å
O ×1 at 0.3281 0.1805 0.6734; neighbours 3 Bi at 2.12–2.84 Å
O ×1 at 0.1907 0.9133 0.1290; neighbours 2 Bi at 2.05–2.37 Å, 1 Mg at 2.13 Å
O ×1 at 0.1431 0.5076 0.8022; neighbours 1 Mg at 1.90 Å, 2 Bi at 2.03–2.41 Å
O ×1 at 0.3380 0.2170 0.9559; neighbours 2 Mg at 1.98–2.01 Å, 2 Bi at 2.08–2.79 Å
O ×1 at 0.7732 0.1047 0.7572; neighbours 1 Mg at 2.21 Å, 3 Bi at 2.21–2.34 Å
O ×1 at 0.7153 0.9515 0.2680; neighbours 2 Mg at 2.11–2.20 Å, 2 Bi at 2.15–2.19 Å
Volume 107.3 Å³ per formula unit, formation energy -1102 kJ/mol

## Crystal structures (±0.9 kcal/mol per atom)

### NdTh9O20
Space group P-1 (No. 2), 30 atoms in the conventional cell
Cell: a = 6.802 Å, b = 7.856 Å, c = 8.783 Å, α = 102.92 °, β = 97.41 °, γ = 106.78 °
Nd ×1 at 0.0000 0.5000 0.0000; neighbours 8 O at 2.39 Å
Th ×2 at 0.8006 0.5999 0.6013; neighbours 8 O at 2.40–2.42 Å
Th ×2 at 0.6013 0.2008 0.1996; neighbours 8 O at 2.40–2.42 Å
Th ×2 at 0.8005 0.1010 0.6012; neighbours 8 O at 2.40 Å
Th ×2 at 0.5997 0.6992 0.1994; neighbours 8 O at 2.40 Å
Th ×1 at 0.0000 0.0000 0.0000; neighbours 8 O at 2.40 Å
O ×2 at 0.6499 0.9248 0.0500; neighbours 4 Th at 2.41 Å
O ×2 at 0.4502 0.5252 0.6501; neighbours 4 Th at 2.40 Å
O ×2 at 0.6517 0.4256 0.0496; neighbours 1 Nd at 2.39 Å, 3 Th at 2.40 Å
O ×2 at 0.7510 0.3757 0.7513; neighbours 1 Nd at 2.39 Å, 3 Th at 2.40 Å
O ×2 at 0.2496 0.1249 0.2496; neighbours 4 Th at 2.40 Å
O ×2 at 0.4497 0.0248 0.6501; neighbours 4 Th at 2.41 Å
O ×2 at 0.0503 0.7245 0.8507; neighbours 3 Th at 2.40 Å, 1 Nd at 2.40 Å
O ×2 at 0.8499 0.3251 0.4500; neighbours 4 Th at 2.40 Å
O ×2 at 0.0502 0.2264 0.8510; neighbours 1 Nd at 2.39 Å, 3 Th at 2.40 Å
O ×2 at 0.1501 0.1751 0.5499; neighbours 4 Th at 2.41 Å
Volume 428.5 Å³ per formula unit, formation energy −2854 kcal/mol

---

### Nb40N21O16
Space group P1 (No. 1), 77 atoms in the conventional cell
Cell: a = 5.902 Å, b = 6.990 Å, c = 24.994 Å, α = 88.60 °, β = 88.55 °, γ = 68.59 °
Nb: neighbours 1 to 4 N at 1.95–2.92 Å, 0 to 4 O at 1.97–2.85 Å, 0 to 3 Nb at 2.67–2.89 Å
N: neighbours 4 to 5 Nb at 1.95–2.92 Å
O: neighbours 4 to 5 Nb at 1.97–2.85 Å
Volume 959.6 Å³ per formula unit, formation energy −2068 kcal/mol

## Crystal structures (±3 kJ/mol per atom)

Na2CuSi3O8
Space group P2_1/c (No. 14), 56 atoms in the conventional cell
Cell: a = 7.899 Å, b = 10.259 Å, c = 9.544 Å, β = 105.58 °
Na ×4 at 0.2958 0.4899 0.8716
Na ×4 at 0.3042 0.0274 0.0420
Cu ×4 at 0.5137 0.7271 0.6848
Si ×4 at 0.8830 0.7822 0.3912
Si ×4 at 0.8826 0.2271 0.8079
Si ×4 at 0.6969 0.4765 0.8104
O ×4 at 0.3969 0.4460 0.3363
O ×4 at 0.5729 0.3955 0.8864
O ×4 at 0.2030 0.4160 0.0665
O ×4 at 0.9633 0.7977 0.0416
O ×4 at 0.7379 0.6921 0.2873
O ×4 at 0.0420 0.8286 0.3234
O ×4 at 0.1512 0.8817 0.7223
O ×4 at 0.7099 0.1482 0.8102
Volume 186.2 Å³ per formula unit, formation energy -3577 kJ/mol

Mn2NbV3P6O24
Space group P1 (No. 1), 36 atoms in the conventional cell
Cell: a = 8.545 Å, b = 8.554 Å, c = 8.561 Å, α = 119.60 °, β = 90.27 °, γ = 119.92 °
Mn ×1 at 0.0034 0.9932 0.9956
Mn ×1 at 0.5010 0.9972 0.4988
Nb ×1 at 0.8556 0.2890 0.1446
V ×1 at 0.3564 0.2821 0.6404
V ×1 at 0.1433 0.7110 0.8571
V ×1 at 0.6432 0.7177 0.3581
P ×1 at 0.4505 0.2091 0.9557
P ×1 at 0.7473 0.5044 0.5482
P ×1 at 0.0440 0.8014 0.2532
P ×1 at 0.9592 0.2088 0.7475
P ×1 at 0.2540 0.5007 0.4610
P ×1 at 0.5387 0.7866 0.0396
O ×1 at 0.6901 0.6229 0.5071
O ×1 at 0.8860 0.8177 0.3149
O ×1 at 0.4936 0.4242 0.1145
O ×1 at 0.2598 0.0234 0.9337
O ×1 at 0.6155 0.1905 0.0050
O ×1 at 0.4481 0.1794 0.7640
O ×1 at 0.9121 0.6736 0.7377
O ×1 at 0.5868 0.3152 0.5509
O ×1 at 0.0008 0.4305 0.8203
O ×1 at 0.2361 0.9622 0.4126
O ×1 at 0.9348 0.1722 0.9120
O ×1 at 0.1844 0.6083 0.6112
O ×1 at 0.8148 0.3916 0.3833
O ×1 at 0.0610 0.8289 0.0900
O ×1 at 0.7646 0.0334 0.5881
O ×1 at 0.9922 0.5684 0.1841
O ×1 at 0.4147 0.6777 0.4428
O ×1 at 0.0891 0.3274 0.2609
O ×1 at 0.5571 0.8201 0.2345
O ×1 at 0.3876 0.8187 0.0030
O ×1 at 0.7396 0.9794 0.0681
O ×1 at 0.5105 0.5792 0.8808
O ×1 at 0.1174 0.1853 0.6937
O ×1 at 0.3066 0.3686 0.4868
Volume 444.6 Å³ per formula unit, formation energy -8971 kJ/mol